# Reactions of solids, 0 K (calculated)

Sb2O5 + 3 Tm2O3 ⟶ 2 Tm3SbO7   -82 ± 8 kcal/mol
K2O + 11 Fe2O3 ⟶ 2 KFe11O17   -25 ± 15 kcal/mol
2 EuO + Cr2O3 ⟶ Eu2Cr2O5   3 ± 3 kcal/mol

* * *

2 Zn3N2 + Ca3N2 = 3 CaZn2N2   -72 ± 12 kcal/mol
Ag2Se + 5 Gd2Se3 = 2 AgGd5Se8   13 ± 19 kcal/mol
In2S3 + 3 Rb2S = 2 Rb3InS3   -71 ± 7 kcal/mol
PtF4 + CdF2 = CdPtF6   -18 ± 1.3 kcal/mol